Crystal structure (computed, machine-learned potential, ±5 kJ/mol per atom)

### Mg14CeAl
Space group Amm2 (No. 38), 32 atoms in the conventional cell
Cell: a = 10.269 Å, b = 6.344 Å, c = 11.438 Å
Ce ×2 at 0.5000 0.0000 0.6778
Mg ×2 at 0.0000 0.5000 0.6685
Mg ×2 at 0.0000 0.0000 0.6674
Mg ×4 at 0.5000 0.7432 0.4289
Mg ×4 at 0.0000 0.7557 0.4167
Mg ×8 at 0.2468 0.7501 0.5807
Mg ×4 at 0.2688 0.0000 0.3249
Mg ×4 at 0.2415 0.5000 0.3347
Al ×2 at 0.5000 0.5000 0.6555
Volume 372.5 Å³ per formula unit, formation energy -20 kJ/mol